# Crystal structures (computed, ±0.03 eV/atom)

BaPdS2
Space group P4mm (No. 99), 4 atoms in the conventional cell
Cell: a = 4.696 Å, c = 4.301 Å
Ba ×1 at 0.5000 0.5000 0.5234
Pd ×1 at 0.0000 0.0000 0.9218
S ×2 at 0.0000 0.5000 0.0273
Volume 94.9 Å³ per formula unit, formation energy -1.264 eV/atom

---

BaPdS2
Space group Cmcm (No. 63), 16 atoms in the conventional cell
Cell: a = 6.749 Å, b = 10.609 Å, c = 5.584 Å
Ba ×4 at 0.0000 0.8502 0.7500
Pd ×4 at 0.5000 0.0000 0.0000
S ×8 at 0.2629 0.0970 0.7500
Volume 100.0 Å³ per formula unit, formation energy -1.430 eV/atom